Polymorphs of Li2Co2FeO6 (computed, from a machine-learned potential, ±1.7 kcal/mol)

A) C2/m, 96.8 Å³ per formula unit, energy above the lowest 1.2 kcal/mol; a = 4.798 Å, b = 8.388 Å, c = 9.745 Å, β = 99.2 °
   Li: 6 O at 2.07–2.18 Å
   Fe: 6 O at 1.85–1.91 Å
   Co: 6 O at 1.87–1.92 Å
   O: 1 Fe at 1.85–1.91 Å, 2 Co at 1.87–1.92 Å, 2 Li at 2.07–2.18 Å

B) Cmce, 102.1 Å³ per formula unit, energy above the lowest 8.5 kcal/mol; a = 8.543 Å, b = 4.862 Å, c = 9.830 Å
   Li: 4 O at 1.96–1.99 Å
   Fe: 6 O at 1.86–2.00 Å
   Co: 6 O at 1.90–1.92 Å
   O: 1 Fe at 1.86–2.00 Å, 2 Co at 1.90–1.92 Å, 0 to 2 Li at 1.96–1.99 Å

C) Cmc2_1, 96.6 Å³ per formula unit, energy above the lowest 0.0 kcal/mol; a = 8.400 Å, b = 4.797 Å, c = 9.589 Å
   Li: 6 O at 2.04–2.15 Å
   Fe: 6 O at 1.86–1.92 Å
   Co: 6 O at 1.88–1.92 Å
   O: 1 Fe at 1.86–1.92 Å, 2 Co at 1.88–1.92 Å, 2 Li at 2.04–2.15 Å